# Polymorphs of Li7MnO3F3 (computed, from a machine-learned potential, ±7 meV/atom)

a) P1, 130.1 Å³ per formula unit, energy above the lowest 0 meV/atom
   Li: 0 to 3 F at 1.79–2.30 Å, 1 to 4 O at 1.83–2.21 Å
   Mn: 3 to 4 O at 2.00–2.15 Å, 0 to 2 F at 2.17–2.25 Å
   O: 5 Li at 1.83–2.21 Å, 1 to 2 Mn at 2.00–2.15 Å
   F: 3 to 6 Li at 1.79–2.30 Å, 0 to 1 Mn at 2.17–2.25 Å
b) P1, 138.6 Å³ per formula unit, energy above the lowest 42 meV/atom
   Li: 0 to 3 F at 1.83–2.37 Å, 1 to 4 O at 1.81–2.16 Å
   Mn: 3 O at 1.96–2.12 Å, 2 F at 2.31–2.52 Å
   O: 4 to 6 Li at 1.81–2.16 Å, 1 Mn at 1.96–2.12 Å
   F: 4 to 5 Li at 1.83–2.37 Å, 0 to 1 Mn at 2.31–2.52 Å
c) P1, 138.2 Å³ per formula unit, energy above the lowest 42 meV/atom
   Li: 0 to 3 F at 1.82–2.28 Å, 1 to 4 O at 1.81–2.15 Å
   Mn: 3 O at 1.97–2.11 Å, 2 F at 2.31–2.49 Å
   O: 4 to 6 Li at 1.81–2.15 Å, 1 Mn at 1.97–2.11 Å
   F: 4 to 5 Li at 1.82–2.28 Å, 0 to 1 Mn at 2.31–2.49 Å